# Polymorphs of Ti2MnTc (calculated, ±3 kJ/mol)

a) Fm-3m, 57.5 Å³ per formula unit, energy above the lowest 0.0 kJ/mol; a = 6.128 Å
   Ti (0.250, 0.750, 0.750): 4 Tc at 2.65 Å, 4 Mn at 2.65 Å, 6 Ti at 3.06 Å
   Mn (0.000, 0.000, 0.000): 8 Ti at 2.65 Å, 6 Tc at 3.06 Å
   Tc (0.000, 0.000, 0.500): 8 Ti at 2.65 Å, 6 Mn at 3.06 Å

b) Immm, 57.0 Å³ per formula unit, energy above the lowest 56.8 kJ/mol; a = 3.060 Å, b = 4.550 Å, c = 8.184 Å
   Ti (0.500, 0.500, 0.748): 4 Mn at 2.54–3.07 Å, 4 Tc at 2.57–3.05 Å, 6 Ti at 2.74–3.06 Å
   Mn (0.000, 0.500, 0.500): 8 Ti at 2.54–3.07 Å, 4 Tc at 2.74 Å, 2 Mn at 3.06 Å
   Tc (0.500, 0.000, 0.500): 8 Ti at 2.57–3.05 Å, 4 Mn at 2.74 Å, 2 Tc at 3.06 Å

---

# Polymorphs of Ti2N2O (±7 meV/atom)

1) P1, 52.0 Å³ per formula unit, energy above the lowest 0 meV/atom
   Ti: 3 to 5 N at 1.92–2.11 Å, 1 to 3 O at 1.96–2.15 Å
   N: 4 Ti at 1.92–2.11 Å
   O: 4 Ti at 1.96–2.15 Å

2) P1, 52.0 Å³ per formula unit, energy above the lowest 5 meV/atom
   Ti: 3 to 6 N at 1.90–2.11 Å, 0 to 3 O at 1.98–2.15 Å
   N: 4 Ti at 1.90–2.11 Å
   O: 4 Ti at 1.98–2.15 Å

3) P1, 55.3 Å³ per formula unit, energy above the lowest 278 meV/atom
   Ti: 0 to 5 O at 1.86–2.65 Å, 1 to 6 N at 1.78–2.43 Å, 0 to 4 Ti at 2.44–2.88 Å
   N: 2 to 5 Ti at 1.78–2.43 Å, 0 to 1 N at 1.21 Å
   O: 3 to 5 Ti at 1.86–2.65 Å

4) P1, 61.5 Å³ per formula unit, energy above the lowest 256 meV/atom
   Ti: 1 to 7 N at 1.78–2.88 Å, 0 to 4 O at 1.87–2.81 Å, 0 to 4 Ti at 2.69–2.90 Å
   N: 3 to 5 Ti at 1.78–2.88 Å, 0 to 1 N at 1.36 Å
   O: 3 to 4 Ti at 1.87–2.81 Å

---

# Polymorphs of Ti2NbAl (±0.6 kcal/mol)

1) I4/mmm, 67.6 Å³ per formula unit, energy above the lowest 5.6 kcal/mol; a = 3.970 Å, c = 8.579 Å
   Ti (0.000, 0.500, 0.750): 8 Ti at 2.81–3.97 Å, 4 Al at 2.92 Å, 4 Nb at 2.92 Å
   Nb (0.000, 0.000, 0.500): 4 Al at 2.81 Å, 8 Ti at 2.92 Å, 4 Nb at 3.97 Å
   Al (0.500, 0.500, 0.500): 4 Nb at 2.81 Å, 8 Ti at 2.92 Å
2) Cmcm, 67.2 Å³ per formula unit, energy above the lowest 0.0 kcal/mol; a = 6.051 Å, b = 9.535 Å, c = 4.657 Å
   Ti (0.764, 0.903, 0.250): 4 Nb at 2.77–2.89 Å, 4 Al at 2.78–2.87 Å, 6 Ti at 2.86–3.74 Å
   Nb (0.500, 0.140, 0.250): 8 Ti at 2.77–2.89 Å, 4 Al at 2.98–3.03 Å, 2 Nb at 3.54 Å
   Al (0.500, 0.664, 0.250): 8 Ti at 2.78–2.87 Å, 4 Nb at 2.98–3.03 Å

---

# Polymorphs of Ti2NbNi9 (±1.9 kcal/mol)

a) Amm2, 142.0 Å³ per formula unit, relative energy 0.0 kcal/mol; a = 8.384 Å, b = 5.107 Å, c = 26.532 Å
   Ti: 12 Ni at 2.53–2.60 Å, 1 to 6 Ti at 3.59–3.63 Å, 0 to 5 Nb at 3.61–3.64 Å
   Nb: 12 Ni at 2.54–2.57 Å, 6 Ti at 3.61–3.64 Å
   Ni: 8 Ni at 2.48–2.63 Å, 0 to 2 Nb at 2.54–2.57 Å, 2 to 4 Ti at 2.53–2.60 Å
b) P-6m2, 142.0 Å³ per formula unit, relative energy 0.1 kcal/mol; a = 5.107 Å, c = 25.150 Å
   Ti: 12 Ni at 2.54–2.60 Å, 0 to 6 Ti at 3.60 Å, 0 to 6 Nb at 3.60–3.64 Å
   Nb: 12 Ni at 2.55–2.60 Å, 6 Ti at 3.60–3.64 Å
   Ni: 8 Ni at 2.48–2.63 Å, 0 to 2 Nb at 2.55–2.60 Å, 2 to 4 Ti at 2.54–2.60 Å

---

# Polymorphs of Ti2O (±0.5 kcal/mol)

a) P1, 39.6 Å³ per formula unit, relative energy 22.8 kcal/mol
   Ti: 0 to 5 O at 1.91–2.57 Å, 1 to 9 Ti at 2.33–2.90 Å
   O: 4 to 6 Ti at 1.91–2.57 Å

b) P1, 39.3 Å³ per formula unit, relative energy 22.0 kcal/mol
   Ti: 1 to 5 O at 1.89–2.75 Å, 1 to 8 Ti at 2.55–2.90 Å
   O: 4 to 7 Ti at 1.89–2.75 Å

c) P-3m1, 36.2 Å³ per formula unit, relative energy 0.0 kcal/mol
   Ti: 3 O at 2.14 Å, 3 Ti at 2.80 Å
   O: 6 Ti at 2.14 Å

---

# Polymorphs of Ti2O3 (±0.8 kcal/mol)

1) Pnma, 44.6 Å³ per formula unit, energy above the lowest 0.0 kcal/mol
   Ti: 7 O at 2.04–2.12 Å, 4 Ti at 2.83–2.89 Å
   Ti: 8 O at 1.99–2.76 Å, 4 Ti at 2.83–2.89 Å
   O: 5 Ti at 2.11–2.15 Å
   O: 5 Ti at 2.05–2.12 Å
   O: 5 Ti at 1.99–2.76 Å

2) C2/c, 53.8 Å³ per formula unit, energy above the lowest 11.7 kcal/mol
   Ti: 6 O at 1.99–2.10 Å, 1 Ti at 2.60 Å
   Ti: 6 O at 2.03 Å, 2 Ti at 2.60 Å
   Ti: 6 O at 2.03–2.06 Å
   O: 4 Ti at 1.99–2.08 Å
   O: 4 Ti at 2.00–2.06 Å
   O: 4 Ti at 2.01–2.10 Å

3) Cmcm, 55.0 Å³ per formula unit, energy above the lowest 22.8 kcal/mol
   Ti: 6 O at 1.99–2.13 Å, 4 Ti at 2.78–2.90 Å
   Ti: 6 O at 1.80–2.43 Å, 2 Ti at 2.90 Å
   O: 6 Ti at 2.13–2.43 Å
   O: 3 Ti at 1.93–1.99 Å
   O: 5 Ti at 2.05–2.13 Å
   O: 2 Ti at 1.80 Å